Solid-state reactions, energies at 0 K (computed, from a machine-learned potential)

Si3N4 + 4 Sr3N2 = 3 Sr4SiN4   -223 ± 90 kJ/mol
4 MoO3 + Tl2O = Tl2Mo4O13   -200 ± 30 kJ/mol